## Crystal structures of RbSnBr3 (computed, from a machine-learned potential, ±0.8 kcal/mol)

1) P1, 190.8 Å³ per formula unit, energy above the lowest 7.3 kcal/mol
   Rb: 10 Br at 3.62–4.39 Å
   Sn: 6 Br at 2.83–2.94 Å
   Br: 2 Sn at 2.83–2.94 Å, 4 Rb at 3.83–4.39 Å
   Br: 2 Sn at 2.86–2.90 Å, 3 Rb at 3.62–4.34 Å
   Br: 2 Sn at 2.84–2.92 Å, 3 Rb at 3.64–4.39 Å

2) P2_12_12_1, 168.1 Å³ per formula unit, energy above the lowest 0.0 kcal/mol
   Rb: 9 Br at 3.40–3.81 Å
   Sn: 6 Br at 2.66–3.60 Å
   Br: 2 Sn at 2.79–3.39 Å, 3 Rb at 3.52–3.64 Å
   Br: 3 Sn at 2.74–3.60 Å, 2 Rb at 3.40 Å
   Br: 1 Sn at 2.66 Å, 4 Rb at 3.46–3.81 Å

---

## Crystal structures of RbSnF3 (±7 meV/atom)

1) P1, 107.2 Å³ per formula unit, energy above the lowest 55 meV/atom
   Rb: 8 F at 2.84–3.24 Å
   Sn: 5 F at 2.03–2.40 Å
   F: 1 to 2 Sn at 2.03–2.40 Å, 2 to 4 Rb at 2.84–3.24 Å

2) P2_1/c, 99.4 Å³ per formula unit, energy above the lowest 0 meV/atom
   Rb: 8 to 9 F at 2.72–3.35 Å
   Sn: 4 F at 2.00–2.42 Å
   F: 1 to 2 Sn at 2.00–2.42 Å, 2 to 4 Rb at 2.72–3.35 Å

3) R-3, 103.1 Å³ per formula unit, energy above the lowest 23 meV/atom
   Rb: 6 F at 2.73–2.86 Å
   Sn: 3 F at 2.07 Å
   F: 1 Sn at 2.07 Å, 2 Rb at 2.73–2.86 Å

---

## Crystal structures of RbSnS2 (±0.6 kcal/mol)

A) R-3m, 104.6 Å³ per formula unit, energy above the lowest 0.0 kcal/mol; a = 3.986 Å, c = 22.795 Å
   Rb (0.667, 0.333, 0.333): 6 S at 3.28 Å
   Sn (0.000, 0.000, 0.500): 6 S at 2.73 Å
   S (0.667, 0.333, 0.564): 3 Sn at 2.73 Å, 3 Rb at 3.28 Å
B) R3m, 103.8 Å³ per formula unit, energy above the lowest 0.2 kcal/mol; a = 3.957 Å, c = 22.977 Å
   Rb (0.000, 0.000, 0.822): 6 S at 3.28 Å
   Sn (0.000, 0.000, 0.989): 6 S at 2.72 Å
   S (0.667, 0.333, 0.925): 3 Sn at 2.72 Å, 3 Rb at 3.28 Å
   S (0.667, 0.333, 0.720): 3 Sn at 2.72 Å, 3 Rb at 3.28 Å

---

## Crystal structures of RbSnS4 (±7 meV/atom)

A) P2_1/c, 164.5 Å³ per formula unit, relative energy 0 meV/atom
   Rb: 9 to 10 S at 3.25–4.11 Å
   Sn: 5 to 6 S at 2.39–2.83 Å
   S: 0 to 3 Sn at 2.39–2.83 Å, 2 to 3 Rb at 3.25–4.11 Å, 0 to 2 S at 2.05–2.07 Å
B) Pbcn, 165.1 Å³ per formula unit, relative energy 1 meV/atom
   Rb: 9 to 10 S at 3.25–4.18 Å
   Sn: 5 to 6 S at 2.39–2.84 Å
   S: 0 to 2 S at 2.05–2.07 Å, 0 to 3 Sn at 2.39–2.84 Å, 2 to 3 Rb at 3.25–4.18 Å